# Crystal structures (computed, ±0.05 eV per atom)

PrSi3N5
Space group P2_12_12_1 (No. 19), 36 atoms in the conventional cell
Cell: a = 4.763 Å, b = 7.797 Å, c = 11.166 Å
Pr ×4 at 0.0070 0.5602 0.6708; neighbours 9 N at 2.39–3.14 Å
Si ×4 at 0.5148 0.7076 0.9169; neighbours 4 N at 1.69–1.76 Å
Si ×4 at 0.0267 0.9668 0.5410; neighbours 4 N at 1.67–1.77 Å
Si ×4 at 0.5173 0.8387 0.6617; neighbours 4 N at 1.68–1.79 Å
N ×4 at 0.6723 0.7943 0.7959; neighbours 2 Si at 1.69–1.71 Å, 2 Pr at 2.60–2.80 Å
N ×4 at 0.6880 0.0195 0.5942; neighbours 3 Si at 1.76–1.79 Å, 2 Pr at 3.02–3.14 Å
N ×4 at 0.1721 0.8884 0.6689; neighbours 2 Si at 1.69 Å, 2 Pr at 2.39–2.68 Å
N ×4 at 0.5482 0.6578 0.5805; neighbours 2 Si at 1.67 Å, 2 Pr at 2.52–2.87 Å
N ×4 at 0.7912 0.6485 0.0121; neighbours 3 Si at 1.74–1.76 Å, 1 Pr at 2.79 Å
Volume 103.7 Å³ per formula unit, formation energy -12.55 eV per formula unit

---

LiCrPO4
Space group Pbca (No. 61), 56 atoms in the conventional cell
Cell: a = 5.635 Å, b = 7.733 Å, c = 13.643 Å
Li ×8 at 0.9143 0.1833 0.0317; neighbours 5 O at 1.99–2.21 Å
Cr ×8 at 0.6006 0.1127 0.6688; neighbours 4 O at 2.01–2.13 Å
P ×8 at 0.3981 0.0354 0.1319; neighbours 4 O at 1.53–1.55 Å
O ×8 at 0.3398 0.9934 0.5788; neighbours 1 P at 1.54 Å, 2 Li at 2.05–2.15 Å, 1 Cr at 2.13 Å
O ×8 at 0.8483 0.0861 0.2616; neighbours 1 P at 1.53 Å, 1 Cr at 2.01 Å
O ×8 at 0.9546 0.1317 0.6317; neighbours 1 P at 1.54 Å, 1 Li at 1.99 Å, 1 Cr at 2.06 Å
O ×8 at 0.5415 0.1813 0.0812; neighbours 1 P at 1.55 Å, 2 Li at 2.00–2.21 Å, 1 Cr at 2.02 Å
Volume 74.3 Å³ per formula unit, formation energy -16.75 eV per formula unit

---

NaAsO6
Space group P2_1 (No. 4), 16 atoms in the conventional cell
Cell: a = 6.703 Å, b = 4.490 Å, c = 9.222 Å, β = 105.44 °
Na ×2 at 0.9153 0.3789 0.6097; neighbours 8 O at 2.23–2.73 Å
As ×2 at 0.8481 0.4147 0.0272; neighbours 3 O at 1.78–1.80 Å
O ×2 at 0.9035 0.1810 0.1900; neighbours 1 O at 1.56 Å, 1 As at 1.79 Å, 1 Na at 2.35 Å
O ×2 at 0.0863 0.6230 0.0822; neighbours 2 As at 1.78–1.80 Å
O ×2 at 0.0998 0.3863 0.4209; neighbours 1 O at 1.39 Å, 3 Na at 2.23–2.39 Å
O ×2 at 0.9014 0.3929 0.3231; neighbours 2 O at 1.39–1.56 Å, 3 Na at 2.50–2.62 Å
O ×2 at 0.4431 0.2975 0.6916; neighbours 1 O at 1.21 Å
O ×2 at 0.4715 0.9916 0.3596; neighbours 1 O at 1.21 Å, 1 Na at 2.73 Å
Volume 133.8 Å³ per formula unit, formation energy -5.13 eV per formula unit